Relaxed crystal structures (computed, from a machine-learned potential, ±5 kJ/mol per atom)

### Na2Li8U11W2O44
Space group P-1 (No. 2), 67 atoms in the conventional cell
Cell: a = 6.904 Å, b = 11.170 Å, c = 12.017 Å, α = 99.39 °, β = 106.27 °, γ = 90.13 °
Na ×2 at 0.9977 0.6977 0.0058; neighbours 8 O at 2.46–2.95 Å
Li ×2 at 0.4794 0.1424 0.9986; neighbours 5 O at 2.05–2.34 Å
Li ×2 at 0.7895 0.2692 0.4888; neighbours 6 O at 2.06–2.48 Å
Li ×2 at 0.8141 0.5690 0.4993; neighbours 5 O at 1.98–2.15 Å
Li ×2 at 0.2768 0.1163 0.4850; neighbours 4 O at 2.05–2.19 Å
U ×2 at 0.2963 0.2310 0.2669; neighbours 7 O at 1.84–2.52 Å
U ×2 at 0.2172 0.6430 0.7590; neighbours 7 O at 1.86–2.36 Å
U ×2 at 0.6935 0.1441 0.7208; neighbours 7 O at 1.83–2.54 Å
U ×2 at 0.1963 0.9557 0.7231; neighbours 6 O at 1.83–2.27 Å
U ×2 at 0.2092 0.2806 0.7453; neighbours 7 O at 1.84–2.35 Å
U ×1 at 0.5000 0.5000 0.0000; neighbours 8 O at 1.84–2.66 Å
W ×2 at 0.2868 0.5433 0.2763; neighbours 6 O at 1.74–2.51 Å
O ×2 at 0.3529 0.6916 0.9195; neighbours 2 U at 1.88–2.59 Å, 1 Li at 2.12 Å, 1 Na at 2.91 Å
O ×2 at 0.6365 0.0094 0.1241; neighbours 1 U at 1.85 Å, 2 Li at 2.05–2.34 Å
O ×2 at 0.7179 0.5269 0.1755; neighbours 3 U at 2.17–2.20 Å
O ×2 at 0.6633 0.7221 0.0954; neighbours 2 U at 1.87–2.66 Å, 1 Li at 2.12 Å, 1 Na at 2.80 Å
O ×2 at 0.2769 0.1885 0.1095; neighbours 1 U at 1.84 Å, 1 Li at 2.20 Å, 1 Na at 2.50 Å
O ×2 at 0.3073 0.0530 0.3129; neighbours 1 Li at 2.14 Å, 2 U at 2.15–2.17 Å
O ×2 at 0.9581 0.1937 0.2275; neighbours 3 U at 2.20–2.27 Å
O ×2 at 0.4793 0.6647 0.2792; neighbours 1 W at 1.89 Å, 2 U at 2.34–2.45 Å
O ×2 at 0.3065 0.2867 0.4220; neighbours 1 U at 1.85 Å, 2 Li at 2.03–2.19 Å
O ×2 at 0.6501 0.8894 0.3270; neighbours 1 Li at 2.18 Å, 3 U at 2.27–2.29 Å
O ×2 at 0.4756 0.4214 0.2742; neighbours 1 W at 1.89 Å, 2 U at 2.36–2.43 Å
O ×2 at 0.9086 0.5908 0.7891; neighbours 1 W at 1.92 Å, 2 U at 2.35–2.52 Å, 1 Na at 2.58 Å
O ×2 at 0.0945 0.6569 0.2171; neighbours 1 W at 1.91 Å, 2 U at 2.35–2.54 Å, 1 Na at 2.56 Å
O ×2 at 0.0310 0.9104 0.5734; neighbours 1 U at 1.83 Å, 2 Li at 2.05–2.48 Å
O ×2 at 0.7115 0.4912 0.9348; neighbours 1 U at 1.84 Å, 1 W at 2.51 Å, 2 Na at 2.89–2.95 Å
O ×2 at 0.9043 0.4201 0.3981; neighbours 1 U at 1.86 Å, 3 Li at 1.98–2.40 Å
O ×2 at 0.6627 0.1490 0.5642; neighbours 1 U at 1.84 Å, 1 Li at 2.06 Å
O ×2 at 0.0875 0.3060 0.5942; neighbours 1 U at 1.84 Å, 2 Li at 2.09–2.15 Å
O ×2 at 0.0275 0.1200 0.7499; neighbours 3 U at 2.20–2.26 Å
O ×2 at 0.2862 0.5656 0.4226; neighbours 1 W at 1.74 Å, 2 Li at 2.11 Å
O ×2 at 0.7251 0.1556 0.8783; neighbours 1 U at 1.83 Å, 1 Na at 2.46 Å
O ×2 at 0.6406 0.2136 0.3106; neighbours 1 Li at 2.09 Å, 3 U at 2.24–2.30 Å
Volume 876.5 Å³ per formula unit, formation energy -19277 kJ/mol

### Fe3Pt
Space group P4/mmm (No. 123), 4 atoms in the conventional cell
Cell: a = 3.800 Å, c = 3.566 Å
Fe ×2 at 0.5000 0.0000 0.0000; neighbours 8 Fe at 2.61–2.69 Å, 4 Pt at 2.61 Å
Fe ×1 at 0.5000 0.5000 0.5000; neighbours 8 Fe at 2.61 Å, 4 Pt at 2.69 Å
Pt ×1 at 0.0000 0.0000 0.5000; neighbours 12 Fe at 2.61–2.69 Å
Volume 51.5 Å³ per formula unit, formation energy -46 kJ/mol

---

Relaxed crystal structures (±0.03 eV/atom)

MgCr2Cl4O4
Space group P1 (No. 1), 11 atoms in the conventional cell
Cell: a = 5.151 Å, b = 6.453 Å, c = 7.005 Å, α = 76.09 °, β = 89.86 °, γ = 88.62 °
Mg ×1 at 0.3262 0.1648 0.8179
Cr ×1 at 0.6895 0.6391 0.7288
Cr ×1 at 0.1933 0.3686 0.2681
Cl ×1 at 0.5632 0.8383 0.9358
Cl ×1 at 0.0468 0.1444 0.0909
Cl ×1 at 0.5465 0.8300 0.4528
Cl ×1 at 0.0266 0.1879 0.5609
O ×1 at 0.5462 0.4073 0.7831
O ×1 at 0.0595 0.5975 0.1939
O ×1 at 0.9951 0.6364 0.7295
O ×1 at 0.5024 0.3617 0.2716
Volume 226.0 Å³ per formula unit, formation energy -1.537 eV/atom

Y3Si3O10F
Space group P2_1/c (No. 14), 68 atoms in the conventional cell
Cell: a = 7.301 Å, b = 11.103 Å, c = 11.888 Å, β = 120.29 °
Y ×4 at 0.7555 0.4681 0.5180
Y ×4 at 0.9060 0.2289 0.8114
Y ×4 at 0.6950 0.0980 0.4960
Si ×4 at 0.2142 0.4625 0.2083
Si ×4 at 0.6215 0.7550 0.3888
Si ×4 at 0.2163 0.4136 0.7408
O ×4 at 0.8466 0.0888 0.3711
O ×4 at 0.3958 0.4788 0.3612
O ×4 at 0.0064 0.1046 0.6925
O ×4 at 0.3041 0.3913 0.1232
O ×4 at 0.9885 0.3555 0.6964
O ×4 at 0.6040 0.2726 0.1199
O ×4 at 0.2138 0.1802 0.9839
O ×4 at 0.3884 0.1773 0.2321
O ×4 at 0.8497 0.0248 0.8622
O ×4 at 0.3499 0.0503 0.3920
F ×4 at 0.2559 0.7153 0.5608
Volume 208.0 Å³ per formula unit, formation energy -3.698 eV/atom

MgCu2Ta2O8
Space group P2_1/c (No. 14), 52 atoms in the conventional cell
Cell: a = 6.515 Å, b = 8.580 Å, c = 11.778 Å, β = 92.18 °
Mg ×4 at 0.1175 0.8465 0.0500
Ta ×4 at 0.0912 0.5520 0.8542
Ta ×4 at 0.6222 0.9226 0.1432
Cu ×4 at 0.7743 0.8249 0.8687
Cu ×4 at 0.3713 0.9400 0.6027
O ×4 at 0.0548 0.7377 0.3911
O ×4 at 0.6519 0.9953 0.5893
O ×4 at 0.1873 0.4307 0.4725
O ×4 at 0.0814 0.8900 0.5916
O ×4 at 0.5033 0.1112 0.1519
O ×4 at 0.2716 0.1193 0.7060
O ×4 at 0.8813 0.4618 0.2993
O ×4 at 0.4209 0.7126 0.5926
Volume 164.5 Å³ per formula unit, formation energy -2.292 eV/atom